Crystal structures of KMg14Cu (computed, from a machine-learned potential, ±2 kcal/mol)

1) Amm2, 374.3 Å³ per formula unit, relative energy 0.0 kcal/mol; a = 10.377 Å, b = 6.334 Å, c = 11.391 Å
   K: 2 Cu at 3.21 Å, 14 Mg at 3.24–4.23 Å
   Mg: 8 to 12 Mg at 3.06–3.43 Å, 0 to 1 Cu at 2.80–3.14 Å, 0 to 2 K at 3.24–4.23 Å
   Cu: 8 Mg at 2.80–3.14 Å, 2 K at 3.21 Å

2) P-6m2, 373.8 Å³ per formula unit, relative energy 2.5 kcal/mol; a = 6.440 Å, c = 10.407 Å
   K: 12 Mg at 3.22–3.39 Å
   Mg: 10 to 12 Mg at 3.03–3.39 Å, 0 to 2 Cu at 2.99–3.22 Å, 0 to 2 K at 3.22–3.39 Å
   Cu: 12 Mg at 2.99–3.22 Å